Relaxed crystal structures (calculated, ±0.05 eV/atom)

ZrTi2
Space group P6/mmm (No. 191), 3 atoms in the conventional cell
Cell: a = 4.725 Å, c = 3.008 Å
Zr ×1 at 0.0000 0.0000 0.0000; neighbours 2 Zr at 3.01 Å, 12 Ti at 3.12 Å
Ti ×2 at 0.6667 0.3333 0.5000; neighbours 5 Ti at 2.73–3.01 Å, 6 Zr at 3.12 Å
Volume 58.2 Å³ per formula unit, formation energy 0.037 eV/atom

Tl
Space group I-43m (No. 217), 58 atoms in the conventional cell
Cell: a = 11.747 Å
Tl ×8 at 0.1773 0.1773 0.8227; neighbours 10 Tl at 3.31–3.61 Å
Tl ×2 at 0.0000 0.0000 0.0000; neighbours 4 Tl at 3.61 Å
Tl ×24 at 0.4542 0.1397 0.8603; neighbours 12 Tl at 3.18–3.56 Å
Tl ×24 at 0.7162 0.0926 0.9074; neighbours 10 Tl at 3.08–3.55 Å
Volume 27.9 Å³ per formula unit, formation energy 0.018 eV/atom

Tl
Space group P6_3/mmc (No. 194), 2 atoms in the conventional cell
Cell: a = 3.407 Å, c = 5.511 Å
Tl ×2 at 0.3333 0.6667 0.2500; neighbours 12 Tl at 3.39–3.41 Å
Volume 27.7 Å³ per formula unit, formation energy 0.000 eV/atom

Tl
Space group Fm-3m (No. 225), 4 atoms in the conventional cell
Cell: a = 4.796 Å
Tl ×4 at 0.0000 0.0000 0.0000; neighbours 12 Tl at 3.39 Å
Volume 27.6 Å³ per formula unit, formation energy 0.003 eV/atom